Relaxed crystal structures (computed, ±5 kJ/mol per atom)

### Nd2Fe17
Space group R-3m (No. 166), 57 atoms in the conventional cell
Cell: a = 8.561 Å, c = 12.468 Å
Nd ×6 at 0.6667 0.3333 0.9921; neighbours 19 Fe at 3.06–3.29 Å, 4 Nd at 3.96–4.95 Å
Fe ×9 at 0.8333 0.1667 0.1667; neighbours 10 Fe at 2.44–2.62 Å, 2 Nd at 3.29 Å
Fe ×18 at 0.6231 0.9564 0.6667; neighbours 10 Fe at 2.44–2.75 Å, 2 Nd at 3.06 Å
Fe ×18 at 0.4988 0.5012 0.8441; neighbours 9 Fe at 2.47–2.65 Å, 3 Nd at 3.10–3.27 Å
Fe ×6 at 0.6667 0.3333 0.2372; neighbours 13 Fe at 2.40–2.75 Å, 1 Nd at 3.06 Å
Volume 263.8 Å³ per formula unit, formation energy 69 kJ/mol

---

### Cs2TlHCl5
Space group Pnma (No. 62), 36 atoms in the conventional cell
Cell: a = 14.071 Å, b = 10.526 Å, c = 7.219 Å
Cs ×8 at 0.1393 0.9990 0.8193; neighbours 10 Cl at 3.49–3.66 Å
Tl ×4 at 0.3698 0.2500 0.7738; neighbours 5 Cl at 2.50–2.54 Å
H ×4 at 0.5156 0.2500 0.0481
Cl ×8 at 0.3978 0.0179 0.8187; neighbours 1 Tl at 2.50 Å, 4 Cs at 3.55–3.66 Å
Cl ×4 at 0.2330 0.2500 0.5530; neighbours 1 Tl at 2.50 Å, 4 Cs at 3.52–3.60 Å
Cl ×4 at 0.4967 0.2500 0.5240; neighbours 1 Tl at 2.54 Å, 4 Cs at 3.51–3.57 Å
Cl ×4 at 0.2668 0.2500 0.0590; neighbours 1 Tl at 2.52 Å, 4 Cs at 3.49–3.63 Å
Volume 267.3 Å³ per formula unit, formation energy -1045 kJ/mol

---

### PdSbAs
Space group P2_13 (No. 198), 12 atoms in the conventional cell
Cell: a = 6.201 Å
Sb ×4 at 0.8796 0.1204 0.6204; neighbours 1 As at 2.62 Å, 3 Pd at 2.63 Å
As ×4 at 0.1238 0.8762 0.3762; neighbours 3 Pd at 2.53 Å, 1 Sb at 2.62 Å
Pd ×4 at 0.5087 0.4913 0.9913; neighbours 3 As at 2.53 Å, 3 Sb at 2.63 Å
Volume 59.6 Å³ per formula unit, formation energy -113 kJ/mol

Relaxed crystal structure (±0.7 kcal/mol per atom)

### Ge2S3Br2
Space group P-1 (No. 2), 28 atoms in the conventional cell
Cell: a = 8.600 Å, b = 9.882 Å, c = 9.966 Å, α = 86.20 °, β = 64.57 °, γ = 89.92 °
Ge ×2 at 0.9884 0.8247 0.2631
Ge ×2 at 0.1224 0.5047 0.1764
Ge ×2 at 0.3047 0.6951 0.3465
Ge ×2 at 0.3850 0.7764 0.9850
S ×2 at 0.1704 0.9194 0.0436
S ×2 at 0.8836 0.6229 0.2533
S ×2 at 0.0831 0.8309 0.4369
S ×2 at 0.3166 0.5706 0.9490
S ×2 at 0.2299 0.4820 0.3424
S ×2 at 0.5159 0.7775 0.1342
Br ×2 at 0.7601 0.9648 0.3382
Br ×2 at 0.4177 0.6870 0.5158
Br ×2 at 0.5850 0.8592 0.7571
Br ×2 at 0.0390 0.2907 0.1596
Volume 190.7 Å³ per formula unit, formation energy -87 kcal/mol